Polymorphs of Ta3Ge (computed, ±7 meV/atom)

1) P4_2/n, 68.6 Å³ per formula unit, energy above the lowest 0 meV/atom
   Ta: 4 Ge at 2.60–2.70 Å, 12 Ta at 2.88–4.09 Å
   Ta: 2 Ge at 2.62–2.67 Å, 13 Ta at 2.69–4.09 Å
   Ta: 3 Ge at 2.60–2.85 Å, 11 Ta at 2.88–3.63 Å
   Ge: 9 Ta at 2.60–2.85 Å
2) I-4, 68.7 Å³ per formula unit, energy above the lowest 13 meV/atom
   Ta: 4 Ge at 2.62–2.68 Å, 12 Ta at 2.88–4.24 Å
   Ta: 3 Ge at 2.61–2.91 Å, 11 Ta at 2.88–3.68 Å
   Ta: 2 Ge at 2.62–2.72 Å, 13 Ta at 2.69–4.24 Å
   Ge: 9 Ta at 2.61–2.91 Å

---

Polymorphs of TaMnGe

a) P-62m, 43.7 Å³ per formula unit, energy above the lowest 0 meV/atom
   Ta: 5 Ge at 2.65–2.68 Å, 6 Mn at 2.84–2.94 Å, 6 Ta at 3.40–3.57 Å
   Mn: 4 Ge at 2.41–2.49 Å, 4 Mn at 2.81–3.57 Å, 6 Ta at 2.84–2.94 Å
   Ge: 3 Mn at 2.49 Å, 6 Ta at 2.65 Å
   Ge: 6 Mn at 2.41 Å, 3 Ta at 2.68 Å

b) P-62m, 47.5 Å³ per formula unit, energy above the lowest 313 meV/atom
   Ta: 4 Ge at 2.55–2.62 Å, 6 Mn at 2.92 Å, 4 Ta at 3.17–3.47 Å
   Mn: 5 Ge at 2.74 Å, 6 Ta at 2.92 Å, 2 Mn at 3.17 Å
   Ge: 3 Ta at 2.62 Å, 6 Mn at 2.75 Å
   Ge: 6 Ta at 2.55 Å, 3 Mn at 2.74 Å

---

Crystal structures (±0.05 eV/atom)

Ta2H4O7
Space group Ima2 (No. 46), 52 atoms in the conventional cell
Cell: a = 7.370 Å, b = 10.748 Å, c = 7.446 Å
Ta ×4 at 0.0000 0.5000 0.2261; neighbours 6 O at 1.89–2.13 Å
Ta ×4 at 0.2500 0.7364 0.4724; neighbours 6 O at 1.83–2.09 Å
H ×8 at 0.5473 0.6337 0.9278; neighbours 1 O at 0.98 Å
H ×4 at 0.7500 0.7567 0.7519; neighbours 1 O at 0.97 Å
H ×4 at 0.7500 0.6236 0.6761; neighbours 1 O at 0.96 Å
O ×4 at 0.2500 0.4469 0.1992; neighbours 2 Ta at 1.94 Å
O ×4 at 0.2500 0.8013 0.2125; neighbours 2 Ta at 1.83–2.06 Å
O ×8 at 0.0619 0.6242 0.3955; neighbours 2 Ta at 1.89–1.92 Å
O ×8 at 0.4472 0.6270 0.0136; neighbours 1 H at 0.98 Å, 2 Ta at 2.09–2.13 Å
O ×4 at 0.7500 0.6696 0.7872; neighbours 2 H at 0.96 Å
Volume 147.5 Å³ per formula unit, formation energy -2.154 eV/atom

RhWN3
Space group P-1 (No. 2), 20 atoms in the conventional cell
Cell: a = 5.882 Å, b = 6.315 Å, c = 7.704 Å, α = 76.69 °, β = 81.49 °, γ = 88.53 °
Rh ×2 at 0.2258 0.8463 0.5137; neighbours 4 N at 1.99–2.13 Å, 2 Rh at 2.65 Å
Rh ×2 at 0.4097 0.2220 0.3166; neighbours 4 N at 1.97–2.12 Å, 2 Rh at 2.65 Å, 1 W at 2.72 Å
W ×2 at 0.1792 0.0173 0.1197; neighbours 6 N at 1.90–2.77 Å, 1 Rh at 2.72 Å
W ×2 at 0.6242 0.6723 0.2269; neighbours 5 N at 1.79–2.31 Å
N ×2 at 0.0756 0.0891 0.3446; neighbours 1 W at 1.90 Å, 3 Rh at 2.02–2.12 Å
N ×2 at 0.0896 0.1702 0.8910; neighbours 3 W at 1.94–2.02 Å
N ×2 at 0.4650 0.1828 0.0590; neighbours 1 N at 1.35 Å, 3 W at 1.94–2.77 Å, 1 Rh at 2.03 Å
N ×2 at 0.4283 0.2427 0.5652; neighbours 1 W at 1.79 Å, 2 Rh at 1.97–2.13 Å
N ×2 at 0.3645 0.7450 0.0789; neighbours 1 N at 1.35 Å, 2 W at 2.02–2.07 Å
N ×2 at 0.7119 0.3884 0.2782; neighbours 1 W at 1.82 Å, 2 Rh at 1.99–2.04 Å
Volume 68.8 Å³ per formula unit, formation energy 0.472 eV/atom

Li7VO5F
Space group P1 (No. 1), 14 atoms in the conventional cell
Cell: a = 5.396 Å, b = 5.433 Å, c = 5.732 Å, α = 91.80 °, β = 117.05 °, γ = 118.72 °
Li ×1 at 0.7596 0.6417 0.1679; neighbours 3 O at 1.80–2.12 Å, 1 F at 1.85 Å
Li ×1 at 0.2684 0.5067 0.3934; neighbours 1 F at 1.79 Å, 3 O at 1.84–1.96 Å
Li ×1 at 0.4257 0.9352 0.6881; neighbours 1 F at 1.93 Å, 3 O at 1.93–1.97 Å
Li ×1 at 0.5962 0.1216 0.3133; neighbours 4 O at 1.93–2.41 Å, 1 F at 1.97 Å
Li ×1 at 0.7459 0.5314 0.6506; neighbours 4 O at 1.91–1.99 Å
Li ×1 at 0.1548 0.2144 0.6494; neighbours 4 O at 1.91–2.03 Å
Li ×1 at 0.2855 0.6284 0.9641; neighbours 4 O at 1.96–2.21 Å, 1 F at 2.36 Å
V ×1 at 0.0072 0.0525 0.9978; neighbours 5 O at 1.83–2.11 Å, 1 F at 2.44 Å
O ×1 at 0.4560 0.4004 0.2464; neighbours 5 Li at 1.80–2.21 Å, 1 V at 1.94 Å
O ×1 at 0.1562 0.9136 0.8318; neighbours 1 V at 1.83 Å, 5 Li at 1.91–2.41 Å
O ×1 at 0.8632 0.2393 0.7542; neighbours 1 V at 1.86 Å, 5 Li at 1.96–2.14 Å
O ×1 at 0.9035 0.0874 0.2539; neighbours 1 V at 1.83 Å, 4 Li at 1.91–2.12 Å
O ×1 at 0.5379 0.6436 0.7863; neighbours 6 Li at 1.90–2.03 Å, 1 V at 2.11 Å
F ×1 at 0.2014 0.7891 0.2920; neighbours 5 Li at 1.79–2.36 Å, 1 V at 2.44 Å
Volume 124.3 Å³ per formula unit, formation energy -2.335 eV/atom

---

Hydrides of Ta (±0.05 eV per atom of the compound)

| compound | H per Ta | formation energy per Ta (eV) | formation energy per H (eV) |
| --- | --- | --- | --- |
| Ta2H | 0.50 | -0.27 | -0.55 |
| TaH2 | 2.00 | -0.34 | -0.17 |

---

Polymorphs of Na3InTaSi2PO12 (±13 kJ/mol)

A) Cc, 254.4 Å³ per formula unit, energy above the lowest 10.3 kJ/mol; a = 15.450 Å, b = 8.977 Å, c = 9.040 Å, β = 125.7 °
   Na: 6 to 8 O at 2.36–3.03 Å
   Ta: 6 O at 1.94–2.12 Å
   In: 6 O at 1.98–2.19 Å
   Si: 4 O at 1.56–1.69 Å
   P: 4 O at 1.50–1.57 Å
   O: 0 to 1 P at 1.50–1.57 Å, 0 to 1 In at 1.98–2.19 Å, 1 to 3 Na at 2.36–3.03 Å, 0 to 1 Si at 1.56–1.69 Å, 0 to 1 Ta at 1.94–2.12 Å

B) Cc, 253.2 Å³ per formula unit, energy above the lowest 0.0 kJ/mol; a = 15.455 Å, b = 26.881 Å, c = 8.864 Å, β = 124.4 °
   Na: 6 to 9 O at 2.28–2.98 Å
   Ta: 6 O at 1.90–2.13 Å
   In: 6 O at 2.01–2.27 Å
   Si: 4 O at 1.57–1.70 Å
   P: 4 O at 1.48–1.58 Å
   O: 0 to 1 Si at 1.57–1.70 Å, 0 to 1 Ta at 1.90–2.13 Å, 0 to 3 Na at 2.28–2.98 Å, 0 to 1 In at 2.01–2.27 Å, 0 to 1 P at 1.48–1.58 Å

---

Polymorphs of InTaS2 (±3 kJ/mol)

A) P6_3/mmc, 79.1 Å³ per formula unit, relative energy 9.4 kJ/mol
   Ta: 6 S at 2.47 Å
   In: 6 S at 3.23 Å
   S: 3 Ta at 2.47 Å, 3 In at 3.23 Å
B) P-6m2, 80.9 Å³ per formula unit, relative energy 0.0 kJ/mol
   Ta: 6 S at 2.46 Å
   In: 2 S at 2.78 Å
   S: 3 Ta at 2.46 Å, 1 In at 2.78 Å

---

Crystal structures (±0.05 eV/atom)

InBiTa2O8
Space group P-1 (No. 2), 24 atoms in the conventional cell
Cell: a = 5.340 Å, b = 7.552 Å, c = 7.610 Å, α = 100.56 °, β = 91.44 °, γ = 91.79 °
Ta ×2 at 0.7211 0.3464 0.1802; neighbours 6 O at 1.89–2.15 Å
Ta ×2 at 0.2523 0.6795 0.3258; neighbours 6 O at 1.92–2.08 Å
In ×2 at 0.2182 0.1818 0.3668; neighbours 6 O at 2.09–2.29 Å
Bi ×2 at 0.7533 0.8816 0.1312; neighbours 8 O at 2.19–2.79 Å
O ×2 at 0.0710 0.4415 0.7923; neighbours 2 Ta at 1.90–2.04 Å, 1 Bi at 2.79 Å
O ×2 at 0.4313 0.1981 0.6035; neighbours 1 Ta at 1.92 Å, 1 In at 2.09 Å, 1 Bi at 2.43 Å
O ×2 at 0.6353 0.3292 0.9350; neighbours 2 Ta at 1.89–2.08 Å, 1 Bi at 2.56 Å
O ×2 at 0.5906 0.5636 0.6980; neighbours 2 Ta at 2.00–2.02 Å, 1 In at 2.29 Å
O ×2 at 0.5085 0.1115 0.1856; neighbours 1 Ta at 2.08 Å, 1 In at 2.12 Å, 2 Bi at 2.19–2.77 Å
O ×2 at 0.9136 0.0928 0.6772; neighbours 1 Ta at 1.96 Å, 1 In at 2.13 Å, 1 Bi at 2.25 Å
O ×2 at 0.9754 0.1638 0.1252; neighbours 1 Ta at 1.96 Å, 1 In at 2.20 Å, 2 Bi at 2.42–2.44 Å
O ×2 at 0.8699 0.3227 0.4401; neighbours 2 Ta at 1.92–2.15 Å, 1 In at 2.20 Å
Volume 150.7 Å³ per formula unit, formation energy -2.477 eV/atom

VBi
Space group Pnma (No. 62), 8 atoms in the conventional cell
Cell: a = 6.892 Å, b = 3.622 Å, c = 6.587 Å
V ×4 at 0.9925 0.2500 0.8379; neighbours 6 Bi at 2.71–3.01 Å, 6 V at 2.80–3.64 Å
Bi ×4 at 0.8110 0.2500 0.4221; neighbours 6 V at 2.71–3.01 Å, 4 Bi at 3.33–3.62 Å
Volume 41.1 Å³ per formula unit, formation energy 0.192 eV/atom

Cu2InGaTe4
Space group I-4 (No. 82), 16 atoms in the conventional cell
Cell: a = 6.092 Å, c = 12.155 Å
In ×2 at 0.5000 0.0000 0.2500; neighbours 4 Te at 2.77 Å
Ga ×2 at 0.0000 0.0000 0.5000; neighbours 4 Te at 2.63 Å
Cu ×2 at 0.5000 0.5000 0.5000; neighbours 4 Te at 2.59 Å
Cu ×2 at 0.0000 0.5000 0.2500; neighbours 4 Te at 2.57 Å
Te ×8 at 0.7327 0.2383 0.6203; neighbours 2 Cu at 2.57–2.59 Å, 1 Ga at 2.63 Å, 1 In at 2.77 Å
Volume 225.6 Å³ per formula unit, formation energy -0.380 eV/atom
Same arrangement of atoms: Ag2AlInSe4, Cu2ZnGeTe4, Cu2AlGaS4

LiErSn2
Space group Cmcm (No. 63), 16 atoms in the conventional cell
Cell: a = 4.323 Å, b = 18.800 Å, c = 4.369 Å
Li ×4 at 0.0000 0.8264 0.7500; neighbours 5 Sn at 2.42–2.61 Å, 4 Er at 3.31 Å
Er ×4 at 0.0000 0.6079 0.7500; neighbours 10 Sn at 3.29–3.60 Å, 4 Li at 3.31 Å, 6 Er at 4.32–4.61 Å
Sn ×4 at 0.0000 0.9548 0.7500; neighbours 1 Li at 2.42 Å, 2 Sn at 2.77 Å, 6 Er at 3.29–3.60 Å
Sn ×4 at 0.5000 0.7489 0.7500; neighbours 4 Li at 2.60 Å, 4 Sn at 3.07 Å, 4 Er at 3.42–3.47 Å
Volume 88.8 Å³ per formula unit, formation energy -0.503 eV/atom

Ca4SiP4
Space group P-43n (No. 218), 72 atoms in the conventional cell
Cell: a = 11.811 Å
Ca ×8 at 0.8542 0.8542 0.8542; neighbours 6 P at 2.93–3.08 Å, 1 Si at 2.98 Å, 9 Ca at 3.77–4.16 Å
Ca ×24 at 0.5952 0.6338 0.8546; neighbours 6 P at 2.89–3.08 Å, 1 Si at 2.96 Å, 9 Ca at 3.77–4.16 Å
Si ×6 at 0.7500 0.5000 0.0000; neighbours 4 P at 2.25 Å, 4 Ca at 2.96 Å
Si ×2 at 0.5000 0.5000 0.5000; neighbours 4 P at 2.24 Å, 4 Ca at 2.98 Å
P ×24 at 0.6077 0.8816 0.8536; neighbours 1 Si at 2.25 Å, 6 Ca at 2.89–3.08 Å
P ×8 at 0.6097 0.6097 0.6097; neighbours 1 Si at 2.24 Å, 6 Ca at 2.91–3.08 Å
Volume 206.0 Å³ per formula unit, formation energy -1.166 eV/atom
Same arrangement of atoms: Sr4GeP4, Sr4SiP4, Sr4TiAs4, Sr4GeAs4

CsSO3
Space group R3m (No. 160), 15 atoms in the conventional cell
Cell: a = 6.364 Å, c = 8.273 Å
Cs ×3 at 0.6667 0.3333 0.3318; neighbours 12 O at 3.14–3.62 Å
S ×3 at 0.6667 0.3333 0.7831; neighbours 3 O at 1.47 Å
O ×9 at 0.7951 0.2049 0.7342; neighbours 1 S at 1.47 Å, 4 Cs at 3.14–3.62 Å
Volume 96.7 Å³ per formula unit, formation energy -1.642 eV/atom
Same arrangement of atoms: CsBrO3

---

Crystal structures (±0.7 kcal/mol per atom)

### Na14In6Ta2Si9S3O48
Space group P1 (No. 1), 246 atoms in the conventional cell
Cell: a = 9.006 Å, b = 15.596 Å, c = 22.164 Å, α = 89.53 °, β = 89.82 °, γ = 89.88 °
Na: neighbours 5 to 9 O at 2.22–3.05 Å
Ta: neighbours 6 O at 1.83–2.24 Å
In: neighbours 6 O at 2.02–2.76 Å
Si: neighbours 4 O at 1.58–1.71 Å
S: neighbours 4 O at 1.45–1.49 Å
O: neighbours 0 to 1 S at 1.45–1.49 Å, 0 to 1 In at 2.02–2.76 Å, 0 to 3 Na at 2.22–3.05 Å, 0 to 1 Si at 1.58–1.71 Å, 0 to 1 Ta at 1.83–2.24 Å
Volume 1037.6 Å³ per formula unit, formation energy -4655 kcal/mol

---

### ZnAl2Te4
Space group I-4 (No. 82), 14 atoms in the conventional cell
Cell: a = 5.963 Å, c = 11.749 Å
Al ×2; neighbours 4 Te at 2.62 Å
Al ×2; neighbours 4 Te at 2.61 Å
Zn ×2; neighbours 4 Te at 2.65 Å
Te ×8; neighbours 2 Al at 2.61 Å, 1 Zn at 2.65 Å
Volume 208.9 Å³ per formula unit, formation energy -98 kcal/mol
Same arrangement of atoms: Co2MoS4, HgIn2Se4, HgGa2Te4, ZnIn2Te4

---

### Sr6Co3Cu6Y2O21
Space group Cc (No. 9), 152 atoms in the conventional cell
Cell: a = 23.355 Å, b = 5.421 Å, c = 15.927 Å, β = 103.12 °
Sr ×4; neighbours 9 O at 2.50–2.97 Å
Sr ×4; neighbours 9 O at 2.55–3.16 Å
Sr ×4; neighbours 9 O at 2.46–3.02 Å
Sr ×4; neighbours 9 O at 2.44–3.01 Å
Sr ×4; neighbours 9 O at 2.56–3.14 Å
Sr ×4; neighbours 9 O at 2.50–3.00 Å
Y ×4; neighbours 8 O at 2.34–2.40 Å
Y ×4; neighbours 8 O at 2.33–2.40 Å
Co ×4; neighbours 4 O at 1.76–1.89 Å
Co ×4; neighbours 4 O at 1.77–1.87 Å
Co ×4; neighbours 4 O at 1.78–1.91 Å
Cu ×4; neighbours 4 O at 1.89–1.94 Å
Cu ×4; neighbours 5 O at 1.89–2.45 Å
Cu ×4; neighbours 4 O at 1.88 Å
Cu ×4; neighbours 4 O at 1.88 Å
Cu ×4; neighbours 4 O at 1.89–1.94 Å
Cu ×4; neighbours 4 O at 1.89–1.94 Å
O ×4; neighbours 2 Co at 1.87–1.89 Å, 2 Sr at 2.50–2.57 Å
O ×4; neighbours 2 Co at 1.87–1.91 Å, 2 Sr at 2.50–2.55 Å
O ×4; neighbours 2 Co at 1.89 Å, 2 Sr at 2.44 Å
O ×4; neighbours 2 Cu at 1.88–1.89 Å, 1 Y at 2.33 Å, 2 Sr at 2.57 Å
O ×4; neighbours 2 Cu at 1.88 Å, 1 Y at 2.34 Å, 2 Sr at 2.57 Å
O ×4; neighbours 2 Cu at 1.94 Å, 2 Y at 2.39 Å, 2 Sr at 2.72–2.74 Å
O ×4; neighbours 2 Cu at 1.88 Å, 1 Y at 2.34 Å, 2 Sr at 2.56–2.58 Å
O ×4; neighbours 2 Cu at 1.88 Å, 1 Y at 2.34 Å, 2 Sr at 2.57 Å
O ×4; neighbours 2 Cu at 1.94 Å, 2 Y at 2.38–2.39 Å, 2 Sr at 2.73 Å
O ×4; neighbours 2 Cu at 1.93 Å, 2 Y at 2.39 Å, 2 Sr at 2.78 Å
O ×4; neighbours 2 Cu at 1.88–1.89 Å, 1 Y at 2.39 Å, 2 Sr at 2.55–2.57 Å
O ×4; neighbours 2 Cu at 1.88–1.90 Å, 1 Y at 2.39 Å, 2 Sr at 2.53–2.57 Å
O ×4; neighbours 2 Cu at 1.93 Å, 2 Y at 2.40 Å, 2 Sr at 2.76–2.80 Å
O ×4; neighbours 2 Cu at 1.88 Å, 1 Y at 2.39 Å, 2 Sr at 2.54–2.56 Å
O ×4; neighbours 2 Cu at 1.88 Å, 1 Y at 2.39 Å, 2 Sr at 2.54–2.57 Å
O ×4; neighbours 1 Co at 1.78 Å, 1 Cu at 2.45 Å, 4 Sr at 2.57–2.97 Å
O ×4; neighbours 1 Co at 1.77 Å, 4 Sr at 2.56–3.16 Å
O ×4; neighbours 1 Co at 1.78 Å, 4 Sr at 2.54–3.02 Å
O ×4; neighbours 1 Co at 1.78 Å, 4 Sr at 2.55–3.01 Å
O ×4; neighbours 1 Co at 1.76 Å, 4 Sr at 2.57–3.14 Å
O ×4; neighbours 1 Co at 1.79 Å, 4 Sr at 2.55–3.00 Å
Volume 491.0 Å³ per formula unit, formation energy -1750 kcal/mol

---

Polymorphs of In3TaO7 (±7 kJ/mol)

1) P2_1, 136.3 Å³ per formula unit, relative energy 17.7 kJ/mol
   Ta: 6 O at 1.84–2.17 Å
   In: 6 to 7 O at 2.06–2.86 Å
   O: 0 to 2 Ta at 1.84–2.17 Å, 1 to 4 In at 2.06–2.86 Å
2) C222_1, 134.5 Å³ per formula unit, relative energy 27.6 kJ/mol
   Ta: 6 O at 1.90–2.05 Å
   In: 6 to 7 O at 2.12–2.46 Å
   O: 0 to 2 Ta at 1.90–2.05 Å, 2 to 4 In at 2.12–2.46 Å
3) P1, 133.7 Å³ per formula unit, relative energy 0.0 kJ/mol
   Ta: 6 O at 1.85–2.64 Å
   In: 6 to 8 O at 2.04–2.89 Å
   O: 0 to 2 Ta at 1.85–2.64 Å, 1 to 4 In at 2.04–2.89 Å

---

Polymorphs of Na6In3TaSi2P4O24 (±7 meV/atom)

1) P1, 512.3 Å³ per formula unit, energy above the lowest 0 meV/atom
   Na: 5 to 8 O at 2.26–3.03 Å
   Ta: 6 O at 1.89–2.07 Å
   In: 6 O at 2.00–2.29 Å
   Si: 4 O at 1.58–1.69 Å
   P: 4 O at 1.50–1.57 Å
   O: 0 to 1 Si at 1.58–1.69 Å, 0 to 1 In at 2.00–2.29 Å, 0 to 3 Na at 2.26–3.03 Å, 0 to 1 P at 1.50–1.57 Å, 0 to 1 Ta at 1.89–2.07 Å

2) P1, 509.3 Å³ per formula unit, energy above the lowest 1 meV/atom
   Na: 6 to 8 O at 2.28–3.00 Å
   Ta: 6 O at 1.88–2.07 Å
   In: 6 O at 2.05–2.33 Å
   Si: 4 O at 1.59–1.70 Å
   P: 4 O at 1.50–1.59 Å
   O: 0 to 1 P at 1.50–1.59 Å, 0 to 1 In at 2.05–2.33 Å, 0 to 3 Na at 2.28–3.00 Å, 0 to 1 Si at 1.59–1.70 Å, 0 to 1 Ta at 1.88–2.07 Å